## Relaxed crystal structure (computed, ±0.03 eV per atom)

Sr2AlCO3F5
Space group P2_1/c (No. 14), 48 atoms in the conventional cell
Cell: a = 5.441 Å, b = 8.619 Å, c = 13.378 Å, β = 105.06 °
Sr ×4 at 0.3048 0.6395 0.0888
Sr ×4 at 0.6937 0.8899 0.9023
Al ×4 at 0.8014 0.3718 0.1685
C ×4 at 0.8250 0.8749 0.1402
O ×4 at 0.0027 0.3755 0.4096
O ×4 at 0.1204 0.3707 0.2609
O ×4 at 0.4104 0.3786 0.4116
F ×4 at 0.3290 0.7747 0.7664
F ×4 at 0.1110 0.7226 0.4107
F ×4 at 0.5113 0.6283 0.9303
F ×4 at 0.3240 0.4718 0.7734
F ×4 at 0.0917 0.4921 0.9131
Volume 151.5 Å³ per formula unit, formation energy -41.67 eV per formula unit